## Crystal structures (computed, from a machine-learned potential, ±0.03 eV per atom)

NaNbO3
Space group P1 (No. 1), 120 atoms in the conventional cell
Cell: a = 5.510 Å, b = 5.552 Å, c = 46.486 Å, α = 90.04 °, β = 90.01 °, γ = 90.00 °
Na: neighbours 7 to 9 O at 2.32–3.05 Å
Nb: neighbours 6 O at 1.84–2.17 Å
O: neighbours 2 Nb at 1.84–2.17 Å, 2 to 4 Na at 2.32–3.05 Å
Volume 59.3 Å³ per formula unit, formation energy -13.59 eV per formula unit

---

NaNbO3
Space group P1 (No. 1), 120 atoms in the conventional cell
Cell: a = 7.736 Å, b = 7.794 Å, c = 23.396 Å, α = 89.95 °, β = 89.96 °, γ = 89.85 °
Na: neighbours 8 to 10 O at 2.28–3.05 Å
Nb: neighbours 6 O at 1.86–2.15 Å
O: neighbours 2 Nb at 1.86–2.15 Å, 2 to 4 Na at 2.28–3.05 Å
Volume 58.8 Å³ per formula unit, formation energy -13.61 eV per formula unit

---

Na3Nb12O31
Space group P2 (No. 3), 92 atoms in the conventional cell
Cell: a = 17.496 Å, b = 3.935 Å, c = 17.572 Å, β = 90.47 °
Na ×2; neighbours 6 O at 2.59–2.99 Å
Na ×2; neighbours 8 O at 2.43–3.04 Å
Na ×1; neighbours 8 O at 2.37–2.64 Å
Na ×1; neighbours 8 O at 2.43–2.64 Å
Nb ×2; neighbours 6 O at 1.81–2.13 Å
Nb ×2; neighbours 6 O at 1.80–2.14 Å
Nb ×2; neighbours 6 O at 1.79–2.15 Å
Nb ×2; neighbours 4 O at 1.81–1.99 Å
Nb ×2; neighbours 7 O at 1.77–2.30 Å
Nb ×2; neighbours 7 O at 1.78–2.22 Å
Nb ×2; neighbours 6 O at 1.77–2.17 Å
Nb ×2; neighbours 6 O at 1.77–2.17 Å
Nb ×2; neighbours 6 O at 1.81–2.18 Å
Nb ×2; neighbours 6 O at 1.81–2.17 Å
Nb ×2; neighbours 6 O at 1.80–2.15 Å
Nb ×2; neighbours 6 O at 1.81–2.14 Å
O ×2; neighbours 3 Nb at 1.95–2.18 Å
O ×2; neighbours 3 Nb at 2.01–2.17 Å
O ×2; neighbours 2 Nb at 1.86–2.09 Å, 2 Na at 2.56–2.90 Å
O ×2; neighbours 2 Nb at 1.88–2.09 Å, 2 Na at 2.65–2.69 Å
O ×2; neighbours 2 Nb at 1.77–2.17 Å
O ×2; neighbours 2 Nb at 1.78–2.16 Å
O ×2; neighbours 3 Nb at 2.02–2.10 Å
O ×2; neighbours 3 Nb at 1.99–2.14 Å
O ×2; neighbours 3 Nb at 2.01–2.07 Å
O ×2; neighbours 3 Nb at 1.99–2.10 Å
O ×2; neighbours 2 Nb at 1.95 Å, 2 Na at 2.43 Å
O ×2; neighbours 2 Nb at 1.91–2.01 Å, 2 Na at 2.37–2.53 Å
O ×2; neighbours 2 Nb at 1.80–2.15 Å, 1 Na at 2.43 Å
O ×2; neighbours 2 Nb at 1.81–2.14 Å, 2 Na at 2.99 Å
O ×2; neighbours 2 Nb at 1.81–2.13 Å, 1 Na at 2.58 Å
O ×2; neighbours 2 Nb at 1.80–2.14 Å, 1 Na at 2.62 Å
O ×2; neighbours 2 Nb at 1.85–1.95 Å
O ×2; neighbours 2 Nb at 1.92–1.94 Å, 2 Na at 2.50–2.85 Å
O ×2; neighbours 3 Nb at 1.95–2.30 Å
O ×2; neighbours 3 Nb at 1.98–2.22 Å
O ×2; neighbours 2 Nb at 1.81–2.15 Å, 1 Na at 2.64 Å
O ×2; neighbours 2 Nb at 1.81–2.13 Å, 1 Na at 2.64 Å
O ×2; neighbours 2 Nb at 1.85–1.96 Å
O ×2; neighbours 2 Nb at 1.81–2.10 Å, 2 Na at 2.58–3.04 Å
O ×2; neighbours 2 Nb at 1.77–2.17 Å
O ×2; neighbours 2 Nb at 1.77–2.17 Å
O ×2; neighbours 3 Nb at 1.99–2.07 Å
O ×2; neighbours 3 Nb at 1.98–2.12 Å
O ×2; neighbours 2 Nb at 1.90–1.97 Å, 2 Na at 2.59–2.65 Å
O ×2; neighbours 2 Nb at 1.85–1.98 Å
O ×2; neighbours 2 Nb at 1.79–2.15 Å, 1 Na at 2.80 Å
Volume 604.9 Å³ per formula unit, formation energy -126.24 eV per formula unit

---

Na8Nb5O14
Space group P1 (No. 1), 54 atoms in the conventional cell
Cell: a = 8.456 Å, b = 8.558 Å, c = 10.678 Å, α = 105.68 °, β = 100.34 °, γ = 111.92 °
Na ×1; neighbours 6 O at 2.26–2.51 Å
Na ×1; neighbours 6 O at 2.27–2.41 Å
Na ×1; neighbours 6 O at 2.32–2.86 Å
Na ×1; neighbours 6 O at 2.25–2.62 Å
Na ×1; neighbours 6 O at 2.27–2.61 Å
Na ×1; neighbours 6 O at 2.28–2.57 Å
Na ×1; neighbours 6 O at 2.37–2.61 Å
Na ×1; neighbours 6 O at 2.24–2.39 Å
Na ×1; neighbours 6 O at 2.23–2.39 Å
Na ×1; neighbours 6 O at 2.29–2.35 Å
Na ×1; neighbours 6 O at 2.36–2.56 Å
Na ×1; neighbours 6 O at 2.37–2.51 Å
Na ×1; neighbours 6 O at 2.34–2.63 Å
Na ×1; neighbours 6 O at 2.27–2.65 Å
Na ×1; neighbours 6 O at 2.24–2.61 Å
Na ×1; neighbours 6 O at 2.26–2.50 Å
Nb ×1; neighbours 6 O at 1.79–2.30 Å
Nb ×1; neighbours 6 O at 1.81–2.26 Å
Nb ×1; neighbours 6 O at 1.87–2.22 Å, 1 Nb at 2.72 Å
Nb ×1; neighbours 6 O at 1.97–2.21 Å, 2 Nb at 2.84–2.86 Å
Nb ×1; neighbours 6 O at 2.15–2.23 Å, 2 Nb at 2.64–2.84 Å
Nb ×1; neighbours 6 O at 2.16–2.22 Å, 3 Nb at 2.64–2.89 Å
Nb ×1; neighbours 6 O at 1.88–2.20 Å, 1 Nb at 2.72 Å
Nb ×1; neighbours 6 O at 1.94–2.22 Å, 1 Nb at 2.89 Å
Nb ×1; neighbours 6 O at 1.82–2.26 Å
Nb ×1; neighbours 6 O at 1.79–2.29 Å
O ×1; neighbours 1 Nb at 1.79 Å, 3 Na at 2.26–2.47 Å
O ×1; neighbours 2 Nb at 2.07–2.12 Å, 4 Na at 2.27–2.63 Å
O ×1; neighbours 2 Nb at 1.96–2.22 Å, 4 Na at 2.33–2.59 Å
O ×1; neighbours 2 Nb at 1.96–2.22 Å, 4 Na at 2.39–2.51 Å
O ×1; neighbours 1 Nb at 1.81 Å, 4 Na at 2.34–2.47 Å
O ×1; neighbours 2 Nb at 2.03 Å, 3 Na at 2.32–2.37 Å
O ×1; neighbours 2 Nb at 1.96–2.15 Å, 3 Na at 2.36–2.44 Å
O ×1; neighbours 6 Nb at 2.18–2.30 Å
O ×1; neighbours 1 Nb at 1.87 Å, 5 Na at 2.32–2.51 Å
O ×1; neighbours 2 Nb at 2.02–2.04 Å, 3 Na at 2.37–2.49 Å
O ×1; neighbours 1 Nb at 1.97 Å, 5 Na at 2.25–2.57 Å
O ×1; neighbours 3 Nb at 2.09–2.19 Å, 3 Na at 2.28–2.61 Å
O ×1; neighbours 3 Nb at 2.10–2.23 Å, 3 Na at 2.28–2.44 Å
O ×1; neighbours 2 Nb at 1.98–2.21 Å, 4 Na at 2.36–2.56 Å
O ×1; neighbours 2 Nb at 1.98–2.21 Å, 4 Na at 2.29–2.61 Å
O ×1; neighbours 3 Nb at 2.11–2.16 Å, 3 Na at 2.23–2.60 Å
O ×1; neighbours 3 Nb at 2.09–2.16 Å, 3 Na at 2.24–2.86 Å
O ×1; neighbours 1 Nb at 1.88 Å, 5 Na at 2.33–2.51 Å
O ×1; neighbours 2 Nb at 1.92–2.20 Å, 3 Na at 2.36–2.42 Å
O ×1; neighbours 1 Nb at 1.94 Å, 5 Na at 2.24–2.56 Å
O ×1; neighbours 6 Nb at 2.20–2.29 Å
O ×1; neighbours 2 Nb at 1.95–2.16 Å, 3 Na at 2.37–2.45 Å
O ×1; neighbours 2 Nb at 1.92–2.20 Å, 3 Na at 2.30–2.37 Å
O ×1; neighbours 1 Nb at 1.82 Å, 4 Na at 2.36–2.51 Å
O ×1; neighbours 2 Nb at 2.05–2.08 Å, 4 Na at 2.34–2.54 Å
O ×1; neighbours 2 Nb at 2.03–2.08 Å, 4 Na at 2.37–2.65 Å
O ×1; neighbours 2 Nb at 2.06–2.12 Å, 4 Na at 2.26–2.62 Å
O ×1; neighbours 1 Nb at 1.79 Å, 3 Na at 2.26–2.40 Å
Volume 327.7 Å³ per formula unit, formation energy -65.20 eV per formula unit

---

Na2Nb2O7
Space group Cc (No. 9), 88 atoms in the conventional cell
Cell: a = 16.137 Å, b = 4.997 Å, c = 16.291 Å, β = 111.35 °
Na ×4; neighbours 6 O at 2.27–2.93 Å
Na ×4; neighbours 6 O at 2.26–2.65 Å
Na ×4; neighbours 7 O at 2.27–3.01 Å
Na ×4; neighbours 7 O at 2.36–2.96 Å
Nb ×4; neighbours 6 O at 1.78–2.37 Å
Nb ×4; neighbours 6 O at 1.78–2.32 Å
Nb ×4; neighbours 6 O at 1.77–2.42 Å
Nb ×4; neighbours 6 O at 1.78–2.37 Å
O ×4; neighbours 2 Nb at 1.89–2.08 Å, 2 Na at 2.27–2.67 Å
O ×4; neighbours 2 Nb at 1.89–2.05 Å, 2 Na at 2.28–2.65 Å
O ×4; neighbours 4 Nb at 2.07–2.37 Å
O ×4; neighbours 4 Nb at 2.07–2.42 Å
O ×4; neighbours 2 Nb at 1.96 Å, 1 Na at 2.48 Å
O ×4; neighbours 2 Nb at 1.97 Å, 1 Na at 2.36 Å
O ×4; neighbours 3 Na at 2.38–3.01 Å
O ×4; neighbours 3 Na at 2.49–2.96 Å
O ×4; neighbours 1 Nb at 1.78 Å, 2 Na at 2.34–2.36 Å
O ×4; neighbours 1 Nb at 1.78 Å, 3 Na at 2.36–2.40 Å
O ×4; neighbours 1 Nb at 1.77 Å, 2 Na at 2.28–2.39 Å
O ×4; neighbours 1 Nb at 1.78 Å, 3 Na at 2.31–2.70 Å
O ×4; neighbours 2 Nb at 1.89–2.06 Å, 2 Na at 2.27–2.57 Å
O ×4; neighbours 2 Nb at 1.89–2.05 Å, 2 Na at 2.26–2.55 Å
Volume 152.9 Å³ per formula unit, formation energy -24.37 eV per formula unit

---

NaNb3O8
Space group Ibam (No. 72), 48 atoms in the conventional cell
Cell: a = 7.326 Å, b = 10.281 Å, c = 6.988 Å
Na ×4; neighbours 8 O at 2.45–2.65 Å
Nb ×8; neighbours 7 O at 1.82–2.34 Å
Nb ×4; neighbours 8 O at 2.06 Å
O ×16; neighbours 3 Nb at 1.95–2.34 Å, 1 Na at 2.65 Å
O ×8; neighbours 2 Nb at 1.82–2.23 Å, 2 Na at 2.45 Å
O ×8; neighbours 3 Nb at 1.95–2.06 Å
Volume 131.6 Å³ per formula unit, formation energy -33.62 eV per formula unit

---

NaNb13O33
Space group C2 (No. 5), 94 atoms in the conventional cell
Cell: a = 22.334 Å, b = 3.832 Å, c = 15.342 Å, β = 91.43 °
Na ×2; neighbours 4 O at 2.52 Å
Nb ×4; neighbours 6 O at 1.76–2.35 Å
Nb ×4; neighbours 6 O at 1.81–2.20 Å
Nb ×4; neighbours 6 O at 1.81–2.20 Å
Nb ×4; neighbours 6 O at 1.76–2.31 Å
Nb ×4; neighbours 6 O at 1.79–2.21 Å
Nb ×4; neighbours 6 O at 1.77–2.34 Å
Nb ×2; neighbours 6 O at 1.77–2.06 Å
O ×4; neighbours 2 Nb at 1.79–2.10 Å
O ×4; neighbours 2 Nb at 1.81–2.02 Å
O ×4; neighbours 3 Nb at 1.99–2.20 Å
O ×4; neighbours 4 Nb at 2.02–2.35 Å
O ×4; neighbours 3 Nb at 1.98–2.31 Å
O ×4; neighbours 2 Nb at 1.84–1.99 Å
O ×4; neighbours 2 Nb at 1.97–2.02 Å, 2 Na at 2.52 Å
O ×4; neighbours 2 Nb at 1.81–2.06 Å
O ×4; neighbours 2 Nb at 1.77–2.10 Å
O ×4; neighbours 2 Nb at 1.76–2.18 Å
O ×4; neighbours 2 Nb at 1.87–1.94 Å
O ×4; neighbours 2 Nb at 1.76–2.20 Å
O ×4; neighbours 3 Nb at 1.99–2.26 Å
O ×4; neighbours 2 Nb at 1.85–1.95 Å
O ×4; neighbours 3 Nb at 1.98–2.21 Å
O ×4; neighbours 2 Nb at 1.82–2.03 Å
O ×2; neighbours 2 Nb at 1.77–2.06 Å
Volume 656.3 Å³ per formula unit, formation energy -132.27 eV per formula unit

---

Na2Nb4O11
Space group Cc (No. 9), 68 atoms in the conventional cell
Cell: a = 10.663 Å, b = 6.183 Å, c = 12.789 Å, β = 106.28 °
Na ×4; neighbours 7 O at 2.42–2.74 Å
Na ×4; neighbours 7 O at 2.44–2.72 Å
Nb ×4; neighbours 7 O at 1.86–2.32 Å
Nb ×4; neighbours 7 O at 1.88–2.38 Å
Nb ×4; neighbours 7 O at 1.86–2.36 Å
Nb ×4; neighbours 6 O at 1.88–2.12 Å
O ×4; neighbours 2 Nb at 1.86–2.12 Å, 2 Na at 2.47–2.62 Å
O ×4; neighbours 2 Nb at 1.88–2.09 Å, 2 Na at 2.42–2.64 Å
O ×4; neighbours 2 Nb at 1.88–2.08 Å, 2 Na at 2.44–2.67 Å
O ×4; neighbours 2 Nb at 1.88–2.06 Å, 2 Na at 2.53–2.74 Å
O ×4; neighbours 2 Nb at 1.88–2.09 Å, 2 Na at 2.48–2.61 Å
O ×4; neighbours 2 Nb at 1.86–2.12 Å, 2 Na at 2.44–2.70 Å
O ×4; neighbours 3 Nb at 2.00–2.38 Å
O ×4; neighbours 3 Nb at 2.01–2.32 Å
O ×4; neighbours 3 Nb at 1.99–2.36 Å
O ×4; neighbours 3 Nb at 2.01 Å, 1 Na at 2.63 Å
O ×4; neighbours 3 Nb at 2.00 Å, 1 Na at 2.72 Å
Volume 202.3 Å³ per formula unit, formation energy -47.24 eV per formula unit